## Crystal structure (computed, ±0.03 eV/atom)

### KLuO2
Space group R-3m (No. 166), 12 atoms in the conventional cell
Cell: a = 3.370 Å, c = 18.457 Å
K ×3 at 0.0000 0.0000 0.0000; neighbours 6 O at 2.75 Å
Lu ×3 at 0.3333 0.6667 0.1667; neighbours 6 O at 2.25 Å
O ×6 at 0.6667 0.3333 0.1051; neighbours 3 Lu at 2.25 Å, 3 K at 2.75 Å
Volume 60.5 Å³ per formula unit, formation energy -3.110 eV/atom
Same arrangement of atoms: KHoO2, RbCeSe2, LiCoF2, TlDyO2